Mixtures of solids and their lowest-energy products at 0 K (calculated)

Rh2O3 + Ac2O3: no products of lower energy found

PdSe + Cr2Se3: no products of lower energy found

---

RhXO4 in I4_1md (No. 109): X = V, Nb and Ta (±3 kJ/mol per atom)

| compound | a (Å) | c (Å) | volume per formula unit (Å³) | X–O distance (Å) | energy of formation (kJ/mol) |
| --- | --- | --- | --- | --- | --- |
| RhVO4 | 6.464 | 5.771 | 60.3 | 1.80 | -996 |
| RhNbO4 | 6.663 | 5.974 | 66.3 | 1.90 | -1173 |
| RhTaO4 | 6.647 | 6.017 | 66.5 | 1.92 | -1251 |

---

QRhO3 in Pm-3m (No. 221): Q = Ca, Sr and Ba

CaRhO3: a 3.864 Å; volume per formula unit 57.7 Å³; energy of formation -771 kJ/mol. SrRhO3: a 3.911 Å; volume per formula unit 59.8 Å³; energy of formation -824 kJ/mol. BaRhO3: a 3.992 Å; volume per formula unit 63.6 Å³; energy of formation -826 kJ/mol.

---

Mixtures of solids and their lowest-energy products at 0 K

2 Rh2O3 + 3 V ⟶ 4 Rh + 3 VO2   -320 ± 6 kcal/mol
YF3 + Mg: no products of lower energy found
Mg3N2 + AcN: no products of lower energy found

---

Rh2O3 + Pd: no products of lower energy found

LuI3 + 3 Na → Lu + 3 NaI
Formation energies (eV): LuI3 -5.7799; Na 0.0000; Lu 0.0000; NaI -3.0047.
ΔE = 1×(0.0000) + 3×(-3.0047) − 1×(-5.7799) − 3×(0.0000) ≈ -3.23 ± 0.14 eV

---

Rh2O3 + PtO2: no products of lower energy found
Bi2O3 + Hg: no products of lower energy found
Nd2S3 + MoS2: no products of lower energy found
CsBr + Bi: no products of lower energy found

---

Median bond lengths in relaxed crystals

bond,neighbours,"average length, median (Å)","average length, middle 80% (Å)",crystals,example
Rh(III)–O,6,2.04,2.02–2.06,27,RhP3O9

---

ARhO3 in Pnma (No. 62): A = Pr, Sm, Eu, Dy and Ho (±0.03 eV per atom)

PrRhO3: a 5.766 Å; b 7.750 Å; c 5.363 Å; volume per formula unit 59.9 Å³; formation energy from the elements -11.99 eV per formula unit. SmRhO3: a 5.773 Å; b 7.648 Å; c 5.276 Å; volume per formula unit 58.2 Å³; formation energy from the elements -12.05 eV per formula unit. EuRhO3: a 5.752 Å; b 7.630 Å; c 5.273 Å; volume per formula unit 57.9 Å³; formation energy from the elements -11.12 eV per formula unit. DyRhO3: a 5.737 Å; b 7.557 Å; c 5.208 Å; volume per formula unit 56.4 Å³; formation energy from the elements -12.28 eV per formula unit. HoRhO3: a 5.723 Å; b 7.535 Å; c 5.192 Å; volume per formula unit 56.0 Å³; formation energy from the elements -12.32 eV per formula unit.

---

Relaxed crystal structures (±0.05 eV per atom)

### RhPS
Space group P2_13 (No. 198), 12 atoms in the conventional cell
Cell: a = 5.620 Å
P ×4 at 0.1103 0.8897 0.3897
Rh ×4 at 0.5055 0.4945 0.9945
S ×4 at 0.8894 0.1106 0.6106
Volume 44.4 Å³ per formula unit, formation energy -2.50 eV per formula unit
Same arrangement of atoms: CoSbS, PtAsP, PtGeTe, NiAsSe

---

### ScRh6P4
Space group P-6 (No. 174), 11 atoms in the conventional cell
Cell: a = 6.932 Å, c = 3.610 Å
Sc ×1 at 0.0000 0.0000 0.5000
P ×1 at 0.6667 0.3333 0.5000
P ×3 at 0.1918 0.3722 0.0000
Rh ×3 at 0.4861 0.9342 0.5000
Rh ×3 at 0.7953 0.6128 0.0000
Volume 150.2 Å³ per formula unit, formation energy -9.93 eV per formula unit

---

R2Rh12P7 in P-3 (No. 147): R = Nd, Gd, Tb and Dy

| compound | a (Å) | c (Å) | volume per formula unit (Å³) | R–P distance (Å) | formation energy (eV per formula unit) |
| --- | --- | --- | --- | --- | --- |
| Nd2Rh12P7 | 9.531 | 3.837 | 301.9 | 3.01 | -20.09 |
| Gd2Rh12P7 | 9.506 | 3.820 | 299.0 | 2.98 | -20.11 |
| Tb2Rh12P7 | 9.501 | 3.811 | 297.9 | 2.98 | -20.20 |
| Dy2Rh12P7 | 9.495 | 3.807 | 297.3 | 2.97 | -20.21 |